Crystal structures (calculated, ±5 kJ/mol per atom)

### CeRh2Pd
Space group P4/mmm (No. 123), 4 atoms in the conventional cell
Cell: a = 4.083 Å, c = 3.935 Å
Ce ×1 at 0.0000 0.0000 0.0000; neighbours 8 Rh at 2.84 Å, 4 Pd at 2.89 Å, 6 Ce at 3.93–4.08 Å
Pd ×1 at 0.5000 0.5000 0.0000; neighbours 8 Rh at 2.84 Å, 4 Ce at 2.89 Å
Rh ×2 at 0.0000 0.5000 0.5000; neighbours 4 Pd at 2.84 Å, 4 Ce at 2.84 Å, 4 Rh at 2.89 Å
Volume 65.6 Å³ per formula unit, formation energy -263 kJ/mol
Same arrangement of atoms: ErAgSn2, HfZn2Ga, GdAgSn2

### Na10Al7TaSi6S6O48
Space group P1 (No. 1), 234 atoms in the conventional cell
Cell: a = 8.546 Å, b = 14.812 Å, c = 21.495 Å, α = 88.62 °, β = 89.82 °, γ = 89.82 °
Na: neighbours 5 to 9 O at 2.22–3.04 Å
Ta: neighbours 6 O at 1.84–2.18 Å
Al: neighbours 4 to 6 O at 1.72–2.25 Å
Si: neighbours 4 O at 1.58–1.70 Å
S: neighbours 4 O at 1.44–1.52 Å
O: neighbours 0 to 1 Si at 1.58–1.70 Å, 0 to 1 Al at 1.72–2.25 Å, 0 to 3 Na at 2.22–3.04 Å, 0 to 1 S at 1.44–1.52 Å, 0 to 1 Ta at 1.84–2.18 Å
Volume 906.7 Å³ per formula unit, formation energy -19320 kJ/mol

### Ba3ZrNb5O12
Space group P4/nmm (No. 129), 42 atoms in the conventional cell, origin choice 2
Cell: a = 5.888 Å, c = 16.355 Å
Ba ×2 at 0.7500 0.2500 0.5000; neighbours 12 O at 2.90–2.94 Å
Ba ×4 at 0.7500 0.2500 0.7552; neighbours 12 O at 2.82–2.99 Å
Zr ×2 at 0.7500 0.7500 0.6267; neighbours 6 O at 2.00–2.13 Å
Nb ×2 at 0.2500 0.2500 0.8791; neighbours 5 O at 2.09–2.19 Å, 4 Nb at 2.87 Å
Nb ×2 at 0.7500 0.7500 0.8795; neighbours 5 O at 2.09–2.13 Å, 4 Nb at 2.87 Å
Nb ×4 at 0.0000 0.0000 0.0000; neighbours 4 O at 2.08–2.11 Å, 4 Nb at 2.87 Å
Nb ×2 at 0.2500 0.2500 0.6270; neighbours 6 O at 1.93–2.04 Å
O ×8 at 0.9999 0.9999 0.8711; neighbours 3 Nb at 2.09–2.11 Å, 2 Ba at 2.82 Å
O ×2 at 0.2500 0.2500 0.7452; neighbours 2 Nb at 1.93–2.19 Å, 4 Ba at 2.95 Å
O ×2 at 0.7500 0.7500 0.7491; neighbours 1 Zr at 2.00 Å, 1 Nb at 2.13 Å, 4 Ba at 2.95 Å
O ×2 at 0.2500 0.2500 0.5035; neighbours 1 Nb at 2.02 Å, 1 Zr at 2.13 Å, 4 Ba at 2.94 Å
O ×8 at 0.0055 0.0055 0.6237; neighbours 1 Nb at 2.04 Å, 1 Zr at 2.13 Å, 4 Ba at 2.90–2.99 Å
O ×2 at 0.7500 0.2500 0.0000; neighbours 4 Nb at 2.08 Å
Volume 283.5 Å³ per formula unit, formation energy -6119 kJ/mol